Relaxed crystal structure (computed, from a machine-learned potential, ±0.7 kcal/mol per atom)

### K2CuVSe2
Space group P1 (No. 1), 24 atoms in the conventional cell
Cell: a = 5.681 Å, b = 5.780 Å, c = 21.771 Å, α = 90.76 °, β = 91.48 °, γ = 92.54 °
K ×1 at 0.9725 0.9133 0.6002; neighbours 4 Se at 3.14–3.48 Å
K ×1 at 0.4822 0.4614 0.6112; neighbours 4 Se at 3.06–3.31 Å
K ×1 at 0.4674 0.9282 0.3943; neighbours 4 Se at 3.18–3.27 Å
K ×1 at 0.5218 0.3339 0.8953; neighbours 4 Se at 3.09–3.42 Å
K ×1 at 0.9674 0.4276 0.3939; neighbours 4 Se at 3.17–3.27 Å
K ×1 at 0.0135 0.8051 0.8943; neighbours 4 Se at 3.11–3.34 Å
K ×1 at 0.0319 0.3243 0.1050; neighbours 4 Se at 3.18–3.27 Å
K ×1 at 0.5317 0.8245 0.1053; neighbours 4 Se at 3.18–3.27 Å
V ×1 at 0.2502 0.1259 0.2499; neighbours 4 Se at 2.63 Å
V ×1 at 0.7498 0.6257 0.2499; neighbours 4 Se at 2.62 Å
V ×1 at 0.1949 0.0740 0.7474; neighbours 1 V at 2.52 Å, 4 Se at 2.58–2.72 Å
V ×1 at 0.7571 0.1308 0.7489; neighbours 1 V at 2.52 Å, 4 Se at 2.53–2.62 Å, 1 Cu at 2.58 Å
Cu ×1 at 0.2500 0.6256 0.2496; neighbours 4 Se at 2.36–3.00 Å
Cu ×1 at 0.7507 0.1250 0.2493; neighbours 4 Se at 2.36–3.01 Å
Cu ×1 at 0.2401 0.5738 0.7650; neighbours 3 Se at 2.35–2.58 Å
Cu ×1 at 0.8151 0.6916 0.7446; neighbours 3 Se at 2.43–3.11 Å, 1 V at 2.58 Å
Se ×1 at 0.0420 0.8233 0.1729; neighbours 2 Cu at 2.36–2.98 Å, 2 V at 2.63 Å, 4 K at 3.18–3.27 Å
Se ×1 at 0.5421 0.3233 0.1728; neighbours 2 Cu at 2.36–2.99 Å, 2 V at 2.63 Å, 4 K at 3.18–3.27 Å
Se ×1 at 0.5102 0.8381 0.8152; neighbours 2 Cu at 2.35–2.51 Å, 2 V at 2.62–2.72 Å, 4 K at 3.31–3.42 Å
Se ×1 at 0.4571 0.4293 0.3268; neighbours 2 Cu at 2.36–3.01 Å, 2 V at 2.62 Å, 4 K at 3.17–3.27 Å
Se ×1 at 0.0185 0.2957 0.8378; neighbours 2 V at 2.56–2.58 Å, 1 Cu at 2.58 Å, 4 K at 3.09–3.18 Å
Se ×1 at 0.9571 0.9291 0.3269; neighbours 2 Cu at 2.36–3.00 Å, 2 V at 2.63 Å, 4 K at 3.18–3.27 Å
Se ×1 at 0.9967 0.4010 0.6822; neighbours 2 Cu at 2.42 Å, 2 V at 2.53–2.65 Å, 4 K at 3.20–3.48 Å
Se ×1 at 0.4801 0.9697 0.6612; neighbours 2 V at 2.58 Å, 4 K at 3.06–3.15 Å, 1 Cu at 3.11 Å
Volume 178.5 Å³ per formula unit, formation energy -84 kcal/mol

Relaxed crystal structures (±3 kJ/mol per atom)

### K2Cu4Y4Se9
Space group C2/m (No. 12), 38 atoms in the conventional cell
Cell: a = 14.153 Å, b = 4.082 Å, c = 16.341 Å, β = 109.38 °
K ×4; neighbours 8 Se at 3.25–3.96 Å
Y ×4; neighbours 6 Se at 2.80–2.89 Å
Y ×4; neighbours 6 Se at 2.79–2.91 Å
Cu ×4; neighbours 4 Se at 2.45–2.54 Å
Cu ×4; neighbours 4 Se at 2.45–2.57 Å
Se ×4; neighbours 2 Cu at 2.45 Å, 3 Y at 2.83–2.89 Å, 1 K at 3.25 Å
Se ×4; neighbours 3 Cu at 2.50–2.57 Å, 2 Y at 2.82 Å, 2 K at 3.46 Å
Se ×4; neighbours 2 Cu at 2.45 Å, 2 Y at 2.79 Å, 2 K at 3.26 Å
Se ×4; neighbours 1 Cu at 2.47 Å, 3 Y at 2.84–2.87 Å, 2 K at 3.27 Å
Se ×2; neighbours 4 Y at 2.91 Å, 2 K at 3.96 Å
Volume 445.3 Å³ per formula unit, formation energy -2847 kJ/mol

---

### KCu3ZrSe4
Space group P-43m (No. 215), 9 atoms in the conventional cell
Cell: a = 6.179 Å
K ×1; neighbours 4 Se at 2.89 Å
Zr ×1; neighbours 4 Se at 2.46 Å
Cu ×3; neighbours 4 Se at 2.61 Å
Se ×4; neighbours 1 Zr at 2.46 Å, 3 Cu at 2.61 Å, 1 K at 2.89 Å
Volume 235.9 Å³ per formula unit, formation energy -682 kJ/mol